## Crystal structure (calculated, ±1.2 kcal/mol per atom)

TmTl3
Space group Pm-3m (No. 221), 4 atoms in the conventional cell
Cell: a = 4.628 Å
Tm ×1 at 0.0000 0.0000 0.0000; neighbours 12 Tl at 3.27 Å, 6 Tm at 4.63 Å
Tl ×3 at 0.5000 0.5000 0.0000; neighbours 8 Tl at 3.27 Å, 4 Tm at 3.27 Å
Volume 99.1 Å³ per formula unit, formation energy -32 kcal/mol
Same arrangement of atoms: ErPt3, PmEr3, CeSm3, Mg3Tm

* * *

### K4Ti2H2O5F8
Space group C2/c (No. 15), 84 atoms in the conventional cell
Cell: a = 17.132 Å, b = 6.511 Å, c = 12.269 Å, β = 119.40 °
K ×8 at 0.1725 0.7573 0.8251; neighbours 7 F at 2.63–3.15 Å, 3 O at 2.75–3.01 Å
K ×8 at 0.5726 0.2415 0.1265; neighbours 4 F at 2.56–3.01 Å, 5 O at 2.68–2.98 Å
Ti ×8 at 0.8276 0.1637 0.4673; neighbours 5 F at 1.88–2.09 Å, 2 O at 1.88 Å
H ×8 at 0.0425 0.5621 0.3121; neighbours 1 O at 0.97 Å
O ×8 at 0.3935 0.1437 0.9312; neighbours 1 O at 1.46 Å, 1 Ti at 1.88 Å, 3 K at 2.74–2.89 Å
O ×8 at 0.4190 0.3553 0.9247; neighbours 1 O at 1.46 Å, 1 Ti at 1.88 Å, 3 K at 2.68–2.75 Å
O ×4 at 0.0000 0.4681 0.2500; neighbours 2 H at 0.97 Å, 4 K at 2.98–3.01 Å
F ×8 at 0.9054 0.8227 0.1426; neighbours 1 Ti at 1.90 Å, 3 K at 2.72–3.15 Å
F ×8 at 0.3386 0.6312 0.9773; neighbours 1 Ti at 1.93 Å, 3 K at 2.56–2.65 Å
F ×8 at 0.2343 0.3638 0.8014; neighbours 1 Ti at 1.88 Å, 3 K at 2.63–2.84 Å
F ×8 at 0.2698 0.0788 0.9851; neighbours 2 Ti at 2.01–2.09 Å, 2 K at 2.79–2.99 Å
Volume 298.0 Å³ per formula unit, formation energy -1272 kcal/mol